## Crystal structure (calculated, machine-learned potential, ±0.04 eV per atom)

ThSe2O6
Space group P2_1/c (No. 14), 36 atoms in the conventional cell
Cell: a = 7.153 Å, b = 10.752 Å, c = 8.609 Å, β = 125.01 °
Th ×4 at 0.7446 0.9012 0.9834; neighbours 8 O at 2.32–2.58 Å
Se ×4 at 0.7875 0.5651 0.0615; neighbours 3 O at 1.69 Å
Se ×4 at 0.6968 0.2152 0.9350; neighbours 3 O at 1.67–1.73 Å
O ×4 at 0.5139 0.1023 0.9176; neighbours 1 Se at 1.73 Å, 2 Th at 2.44–2.58 Å
O ×4 at 0.0213 0.4770 0.2093; neighbours 1 Se at 1.69 Å, 1 Th at 2.32 Å
O ×4 at 0.8841 0.1055 0.9574; neighbours 1 Se at 1.71 Å, 2 Th at 2.40–2.47 Å
O ×4 at 0.5626 0.2582 0.7089; neighbours 1 Se at 1.67 Å, 1 Th at 2.40 Å
O ×4 at 0.9096 0.7062 0.0932; neighbours 1 Se at 1.69 Å, 1 Th at 2.32 Å
O ×4 at 0.6662 0.5902 0.1806; neighbours 1 Se at 1.70 Å, 1 Th at 2.33 Å
Volume 135.6 Å³ per formula unit, formation energy -18.58 eV per formula unit

---

## Crystal structures (±1.2 kcal/mol per atom)

### SbTeI
Space group C2/m (No. 12), 12 atoms in the conventional cell
Cell: a = 13.589 Å, b = 4.199 Å, c = 9.131 Å, β = 128.68 °
Sb ×4 at 0.6331 0.5000 0.2506; neighbours 3 Te at 2.83–2.95 Å, 2 I at 3.20 Å
Te ×4 at 0.1728 0.0000 0.5939; neighbours 3 Sb at 2.83–2.95 Å
I ×4 at 0.4177 0.0000 0.1357; neighbours 2 Sb at 3.20 Å
Volume 101.7 Å³ per formula unit, formation energy -17 kcal/mol

---

### Mn3Ti3O
Space group Fd-3m (No. 227), 112 atoms in the conventional cell, origin choice 2
Cell: a = 11.126 Å
Ti ×48 at 0.1250 0.6250 0.8161; neighbours 2 O at 2.10 Å, 6 Mn at 2.69–2.84 Å
Mn ×16 at 0.2500 0.5000 0.2500; neighbours 6 Mn at 2.39 Å, 6 Ti at 2.84 Å
Mn ×32 at 0.9549 0.7951 0.4549; neighbours 6 Mn at 2.39–2.51 Å, 6 Ti at 2.69–2.84 Å
O ×16 at 0.2500 0.0000 0.2500; neighbours 6 Ti at 2.10 Å
Volume 86.1 Å³ per formula unit, formation energy -159 kcal/mol
Same arrangement of atoms: Fe3Ti3O, Zr3V3O, Fe3Nb3N, Cr3Nb3N

---

### Mo3WTe2Se6
Space group P3m1 (No. 156), 12 atoms in the conventional cell
Cell: a = 3.331 Å, c = 35.959 Å
Te ×1 at 0.0000 0.0000 0.3357; neighbours 3 Mo at 2.68 Å
Te ×1 at 0.0000 0.0000 0.2315; neighbours 3 Mo at 2.69 Å
Mo ×1 at 0.0000 0.0000 0.0949; neighbours 6 Se at 2.53 Å
Mo ×1 at 0.3333 0.6667 0.2836; neighbours 6 Te at 2.68 Å, 6 Mo at 3.33 Å
Mo ×1 at 0.3333 0.6667 0.6515; neighbours 6 Se at 2.53 Å
W ×1 at 0.0000 0.0000 0.4729; neighbours 6 Se at 2.54 Å
Se ×1 at 0.0000 0.0000 0.6973; neighbours 3 Mo at 2.53 Å
Se ×1 at 0.3333 0.6667 0.0491; neighbours 3 Mo at 2.53 Å
Se ×1 at 0.3333 0.6667 0.4269; neighbours 3 W at 2.54 Å
Se ×1 at 0.3333 0.6667 0.1408; neighbours 3 Mo at 2.53 Å
Se ×1 at 0.3333 0.6667 0.5189; neighbours 3 W at 2.54 Å
Se ×1 at 0.0000 0.0000 0.6057; neighbours 3 Mo at 2.53 Å
Volume 345.4 Å³ per formula unit, formation energy -161 kcal/mol

---

### BaCaGdBiO6
Space group P-1 (No. 2), 20 atoms in the conventional cell
Cell: a = 5.929 Å, b = 5.954 Å, c = 8.491 Å, α = 90.13 °, β = 90.08 °, γ = 90.07 °
Ba ×2 at 0.9909 0.9763 0.7500; neighbours 10 O at 2.65–3.26 Å
Ca ×2 at 0.4934 0.4731 0.7482; neighbours 7 O at 2.38–3.15 Å
Gd ×1 at 0.5000 0.0000 0.0000; neighbours 6 O at 2.23–2.31 Å
Gd ×1 at 0.0000 0.5000 0.5000; neighbours 6 O at 2.22–2.30 Å
Bi ×1 at 0.0000 0.5000 0.0000; neighbours 6 O at 2.06–2.11 Å
Bi ×1 at 0.5000 0.0000 0.5000; neighbours 6 O at 2.06–2.11 Å
O ×2 at 0.1903 0.7891 0.0162; neighbours 1 Bi at 2.06 Å, 1 Gd at 2.23 Å, 2 Ba at 2.65–2.79 Å
O ×2 at 0.3183 0.2941 0.4428; neighbours 1 Bi at 2.11 Å, 1 Gd at 2.30 Å, 2 Ca at 2.41–2.99 Å, 1 Ba at 2.93 Å
O ×2 at 0.2917 0.3156 0.0601; neighbours 1 Bi at 2.11 Å, 1 Gd at 2.31 Å, 2 Ca at 2.42–3.06 Å, 1 Ba at 2.91 Å
O ×2 at 0.2105 0.8086 0.4873; neighbours 1 Bi at 2.06 Å, 1 Gd at 2.22 Å, 2 Ba at 2.67–2.77 Å, 1 Ca at 3.15 Å
O ×2 at 0.4498 0.0718 0.7394; neighbours 1 Bi at 2.10 Å, 1 Gd at 2.27 Å, 1 Ca at 2.40 Å, 2 Ba at 2.78–3.26 Å
O ×2 at 0.0923 0.4806 0.7608; neighbours 1 Bi at 2.11 Å, 1 Gd at 2.28 Å, 1 Ca at 2.38 Å, 2 Ba at 3.01–3.06 Å
Volume 149.9 Å³ per formula unit, formation energy -610 kcal/mol

---

### Li10VSi2O10
Space group C2/m (No. 12), 92 atoms in the conventional cell
Cell: a = 28.975 Å, b = 6.122 Å, c = 4.976 Å, β = 97.27 °
Li ×4 at 0.4913 0.0000 0.7364; neighbours 4 O at 1.86–2.01 Å
Li ×8 at 0.4327 0.7872 0.0979; neighbours 5 O at 1.98–2.29 Å
Li ×4 at 0.3672 0.5000 0.2018; neighbours 4 O at 1.89–2.31 Å
Li ×8 at 0.3698 0.7091 0.7391; neighbours 4 O at 1.85–2.00 Å
Li ×4 at 0.3308 0.0000 0.0454; neighbours 6 O at 2.13–2.46 Å
Li ×8 at 0.3054 0.7466 0.3825; neighbours 4 O at 1.82–1.97 Å
Li ×4 at 0.2707 0.0000 0.6758; neighbours 4 O at 1.88–2.02 Å
V ×4 at 0.4728 0.5000 0.8006; neighbours 3 O at 1.89–1.94 Å, 1 V at 2.37 Å
Si ×4 at 0.3995 0.0000 0.4792; neighbours 4 O at 1.61–1.64 Å
Si ×4 at 0.2811 0.5000 0.8646; neighbours 4 O at 1.62–1.65 Å
O ×4 at 0.4512 0.0000 0.3925; neighbours 1 Si at 1.61 Å, 4 Li at 1.86–1.98 Å
O ×4 at 0.4122 0.5000 0.9053; neighbours 5 Li at 1.89–2.09 Å, 1 V at 1.89 Å
O ×4 at 0.4003 0.0000 0.8090; neighbours 1 Si at 1.64 Å, 5 Li at 2.00–2.46 Å
O ×8 at 0.3722 0.7840 0.3517; neighbours 1 Si at 1.63 Å, 5 Li at 1.89–2.29 Å
O ×8 at 0.3071 0.2775 0.7711; neighbours 1 Si at 1.65 Å, 4 Li at 1.85–2.23 Å
O ×4 at 0.2875 0.5000 0.1932; neighbours 1 Si at 1.62 Å, 4 Li at 1.82–2.31 Å
O ×4 at 0.2731 0.0000 0.2718; neighbours 1 Si at 1.63 Å, 4 Li at 1.86–2.13 Å
O ×4 at 0.0000 0.2507 0.0000; neighbours 2 V at 1.94 Å, 4 Li at 2.01–2.08 Å
Volume 218.9 Å³ per formula unit, formation energy -1310 kcal/mol

---

### CaSn5S11
Space group P2_1/c (No. 14), 68 atoms in the conventional cell
Cell: a = 9.582 Å, b = 17.193 Å, c = 12.537 Å, β = 130.55 °
Ca ×4 at 0.4206 0.6007 0.8448; neighbours 6 S at 2.87–3.11 Å
Sn ×4 at 0.2832 0.8365 0.8158; neighbours 6 S at 2.45–2.64 Å
Sn ×4 at 0.5407 0.8301 0.6894; neighbours 6 S at 2.51–2.62 Å
Sn ×4 at 0.0363 0.8297 0.4368; neighbours 6 S at 2.46–2.58 Å
Sn ×4 at 0.8085 0.8265 0.0699; neighbours 6 S at 2.47–2.67 Å
Sn ×4 at 0.9846 0.4853 0.7102; neighbours 6 S at 2.39–3.25 Å
S ×4 at 0.5290 0.7430 0.0070; neighbours 3 Sn at 2.55–2.67 Å, 1 Ca at 2.91 Å
S ×4 at 0.7556 0.7339 0.8854; neighbours 3 Sn at 2.54–2.57 Å
S ×4 at 0.0041 0.7649 0.7687; neighbours 3 Sn at 2.47–2.64 Å
S ×4 at 0.2840 0.7459 0.6526; neighbours 3 Sn at 2.58–2.62 Å, 1 Ca at 3.11 Å
S ×4 at 0.7995 0.9162 0.2281; neighbours 3 Sn at 2.55–2.57 Å
S ×4 at 0.2775 0.9127 0.9782; neighbours 2 Sn at 2.39–2.45 Å
S ×4 at 0.0372 0.9143 0.0997; neighbours 2 Sn at 2.46–2.48 Å, 1 Ca at 2.89 Å
S ×4 at 0.2846 0.9127 0.4911; neighbours 3 Sn at 2.46–3.25 Å, 1 Ca at 2.87 Å
S ×4 at 0.0448 0.9157 0.6099; neighbours 3 Sn at 2.46–2.72 Å
S ×4 at 0.5529 0.9091 0.8637; neighbours 3 Sn at 2.51–2.56 Å
S ×4 at 0.6955 0.9391 0.6548; neighbours 2 Sn at 2.48–2.60 Å, 2 Ca at 2.99–3.03 Å
Volume 392.3 Å³ per formula unit, formation energy -241 kcal/mol

---

### HoAgPb
Space group P6_3mc (No. 186), 6 atoms in the conventional cell
Cell: a = 4.703 Å, c = 7.359 Å
Ho ×2 at 0.0000 0.0000 0.0170; neighbours 6 Ag at 3.05–3.55 Å, 6 Pb at 3.15–3.42 Å, 8 Ho at 3.68–4.70 Å
Ag ×2 at 0.6667 0.3333 0.3280; neighbours 4 Pb at 2.80–3.00 Å, 6 Ho at 3.05–3.55 Å
Pb ×2 at 0.3333 0.6667 0.2350; neighbours 4 Ag at 2.80–3.00 Å, 6 Ho at 3.15–3.42 Å
Volume 70.5 Å³ per formula unit, formation energy -37 kcal/mol
Same arrangement of atoms: SmZnTl, YAuGe, HoAuGe, LuCuSn

---

### Pd5In3
Space group Pbam (No. 55), 16 atoms in the conventional cell
Cell: a = 5.591 Å, b = 10.998 Å, c = 4.182 Å
In ×4 at 0.8229 0.8579 0.5000; neighbours 10 Pd at 2.71–2.93 Å, 2 In at 3.17 Å
In ×2 at 0.0000 0.5000 0.0000; neighbours 8 Pd at 2.66–2.80 Å, 4 In at 3.17 Å
Pd ×4 at 0.1972 0.3900 0.5000; neighbours 6 In at 2.66–2.93 Å, 7 Pd at 2.94–3.27 Å
Pd ×4 at 0.5707 0.7563 0.0000; neighbours 5 In at 2.71–2.81 Å, 7 Pd at 2.80–2.96 Å
Pd ×2 at 0.0000 0.0000 0.0000; neighbours 6 In at 2.79 Å, 6 Pd at 2.85–2.95 Å
Volume 128.6 Å³ per formula unit, formation energy -124 kcal/mol